# Relaxed crystal structure (computed, ±0.07 eV/atom)

### NpSi2
Space group I4_1/amd (No. 141), 12 atoms in the conventional cell, origin choice 2
Cell: a = 3.941 Å, c = 14.097 Å
Np ×4 at 0.5000 0.7500 0.8750; neighbours 12 Si at 3.02–3.08 Å, 8 Np at 3.94–4.04 Å
Si ×8 at 0.0000 0.7500 0.2073; neighbours 3 Si at 2.31 Å, 6 Np at 3.02–3.08 Å
Volume 54.7 Å³ per formula unit, formation energy -0.463 eV/atom

---

# Relaxed crystal structure (±1.5 kcal/mol per atom)

Np3Si2
Space group P4/mbm (No. 127), 10 atoms in the conventional cell
Cell: a = 7.396 Å, c = 3.983 Å
Np ×2 at 0.0000 0.0000 0.0000; neighbours 4 Si at 2.97 Å, 10 Np at 3.37–3.98 Å
Np ×4 at 0.1802 0.6802 0.5000; neighbours 6 Si at 2.92–3.00 Å, 11 Np at 3.37–3.98 Å
Si ×4 at 0.6152 0.1152 0.0000; neighbours 1 Si at 2.41 Å, 8 Np at 2.92–3.00 Å
Volume 108.9 Å³ per formula unit, formation energy -44 kcal/mol
Same arrangement of atoms: Th3Al2, Hf3Si2, Nb3B2, Yb3Ag2